## Crystal structures (calculated, ±0.03 eV/atom)

### MgBi2O4
Space group P1 (No. 1), 42 atoms in the conventional cell
Cell: a = 6.360 Å, b = 7.112 Å, c = 15.578 Å, α = 85.27 °, β = 80.31 °, γ = 69.31 °
Mg ×1; neighbours 5 O at 1.98–2.23 Å
Mg ×1; neighbours 4 O at 1.99–2.09 Å
Mg ×1; neighbours 5 O at 2.03–2.21 Å
Mg ×1; neighbours 5 O at 2.04–2.14 Å
Mg ×1; neighbours 5 O at 1.92–2.20 Å
Mg ×1; neighbours 4 O at 1.91–2.00 Å
Bi ×1; neighbours 5 O at 2.08–2.69 Å
Bi ×1; neighbours 5 O at 2.06–2.65 Å
Bi ×1; neighbours 3 O at 2.03–2.15 Å
Bi ×1; neighbours 4 O at 2.08–2.55 Å
Bi ×1; neighbours 6 O at 2.13–2.85 Å
Bi ×1; neighbours 3 O at 2.07–2.11 Å
Bi ×1; neighbours 4 O at 2.07–2.26 Å
Bi ×1; neighbours 5 O at 2.09–2.66 Å
Bi ×1; neighbours 4 O at 2.10–2.39 Å
Bi ×1; neighbours 5 O at 2.08–2.84 Å
Bi ×1; neighbours 4 O at 2.09–2.35 Å
Bi ×1; neighbours 5 O at 2.06–2.83 Å
O ×1; neighbours 1 Mg at 2.09 Å, 2 Bi at 2.10–2.21 Å
O ×1; neighbours 1 Mg at 1.99 Å, 2 Bi at 2.08–2.38 Å
O ×1; neighbours 2 Mg at 2.06–2.23 Å, 2 Bi at 2.08–2.68 Å
O ×1; neighbours 2 Bi at 2.06–2.69 Å, 2 Mg at 2.17–2.20 Å
O ×1; neighbours 1 Mg at 2.02 Å, 2 Bi at 2.10–2.13 Å
O ×1; neighbours 3 Bi at 2.14–2.26 Å
O ×1; neighbours 1 Mg at 2.10 Å, 2 Bi at 2.10–2.21 Å
O ×1; neighbours 1 Mg at 2.03 Å, 2 Bi at 2.12–2.20 Å
O ×1; neighbours 3 Bi at 2.08–2.41 Å, 1 Mg at 2.20 Å
O ×1; neighbours 2 Mg at 2.03–2.09 Å, 2 Bi at 2.11–2.72 Å
O ×1; neighbours 2 Mg at 2.02–2.06 Å, 1 Bi at 2.15 Å
O ×1; neighbours 1 Mg at 2.06 Å, 3 Bi at 2.17–2.55 Å
O ×1; neighbours 1 Mg at 2.14 Å, 2 Bi at 2.17–2.19 Å
O ×1; neighbours 2 Mg at 1.93–2.14 Å, 2 Bi at 2.25–2.63 Å
O ×1; neighbours 1 Mg at 1.91 Å, 2 Bi at 2.03–2.85 Å
O ×1; neighbours 1 Mg at 1.98 Å, 3 Bi at 2.23–2.66 Å
O ×1; neighbours 2 Bi at 2.07–2.16 Å, 1 Mg at 2.21 Å
O ×1; neighbours 1 Mg at 2.04 Å, 3 Bi at 2.09–2.83 Å
O ×1; neighbours 1 Mg at 2.05 Å, 2 Bi at 2.07–2.36 Å
O ×1; neighbours 1 Mg at 2.00 Å, 2 Bi at 2.11–2.39 Å
O ×1; neighbours 2 Bi at 2.08 Å, 1 Mg at 2.19 Å
O ×1; neighbours 1 Mg at 2.04 Å, 3 Bi at 2.16–2.65 Å
O ×1; neighbours 1 Mg at 1.96 Å, 2 Bi at 2.08–2.24 Å
O ×1; neighbours 1 Mg at 1.92 Å, 2 Bi at 2.06–2.84 Å
Volume 108.3 Å³ per formula unit, formation energy -1.590 eV/atom

---

### MgBi4O10
Space group P1 (No. 1), 15 atoms in the conventional cell
Cell: a = 4.092 Å, b = 5.668 Å, c = 9.854 Å, α = 80.65 °, β = 82.26 °, γ = 70.62 °
Mg ×1; neighbours 6 O at 2.08–2.34 Å
Bi ×1; neighbours 6 O at 1.98–2.21 Å
Bi ×1; neighbours 6 O at 2.01–2.19 Å
Bi ×1; neighbours 6 O at 2.03–2.20 Å
Bi ×1; neighbours 6 O at 2.10–2.49 Å
O ×1; neighbours 3 Bi at 1.98–2.46 Å
O ×1; neighbours 2 Bi at 2.07 Å
O ×1; neighbours 3 Bi at 2.13–2.19 Å
O ×1; neighbours 3 Bi at 2.09–2.21 Å
O ×1; neighbours 2 Bi at 2.10–2.13 Å, 1 Mg at 2.34 Å
O ×1; neighbours 2 Bi at 2.01–2.20 Å, 1 Mg at 2.08 Å
O ×1; neighbours 2 Bi at 2.07–2.47 Å, 2 Mg at 2.10–2.19 Å
O ×1; neighbours 2 Bi at 2.04–2.10 Å
O ×1; neighbours 1 Mg at 2.08 Å, 2 Bi at 2.10–2.12 Å
O ×1; neighbours 3 Bi at 2.03–2.49 Å, 1 Mg at 2.08 Å
Volume 211.9 Å³ per formula unit, formation energy -1.077 eV/atom

---

### MgBi2O5
Space group Cmcm (No. 63), 32 atoms in the conventional cell
Cell: a = 4.224 Å, b = 10.546 Å, c = 10.889 Å
Mg ×4; neighbours 6 O at 2.04–2.26 Å
Bi ×8; neighbours 6 O at 2.10–2.54 Å
O ×4; neighbours 2 Bi at 2.22 Å, 2 Mg at 2.23 Å
O ×8; neighbours 3 Bi at 2.17–2.54 Å, 1 Mg at 2.26 Å
O ×8; neighbours 1 Mg at 2.04 Å, 2 Bi at 2.10–2.20 Å
Volume 121.3 Å³ per formula unit, formation energy -1.378 eV/atom

---

### MgBi4O8
Space group P1 (No. 1), 13 atoms in the conventional cell
Cell: a = 5.472 Å, b = 6.159 Å, c = 6.449 Å, α = 82.95 °, β = 77.49 °, γ = 82.23 °
Mg ×1; neighbours 4 O at 1.95–2.00 Å
Bi ×1; neighbours 6 O at 1.99–2.23 Å
Bi ×1; neighbours 6 O at 2.10–2.91 Å
Bi ×1; neighbours 5 O at 2.13–2.47 Å
Bi ×1; neighbours 4 O at 2.09–2.52 Å
O ×1; neighbours 3 Bi at 2.04–2.91 Å
O ×1; neighbours 3 Bi at 2.13–2.47 Å
O ×1; neighbours 3 Bi at 2.10–2.43 Å
O ×1; neighbours 3 Bi at 2.12–2.42 Å
O ×1; neighbours 1 Mg at 1.96 Å, 2 Bi at 2.09–2.28 Å
O ×1; neighbours 1 Mg at 1.95 Å, 3 Bi at 2.15–2.52 Å
O ×1; neighbours 1 Mg at 2.00 Å, 2 Bi at 2.13–2.23 Å
O ×1; neighbours 1 Mg at 1.95 Å, 2 Bi at 1.99–2.90 Å
Volume 209.3 Å³ per formula unit, formation energy -1.280 eV/atom